# Relaxed crystal structures (calculated, from a machine-learned potential, ±0.03 eV per atom)

Na4BaTi2B2Si10O30
Space group P-1 (No. 2), 49 atoms in the conventional cell
Cell: a = 7.163 Å, b = 9.686 Å, c = 9.691 Å, α = 119.47 °, β = 91.97 °, γ = 91.56 °
Ba ×1 at 0.0000 0.0000 0.0000; neighbours 10 O at 2.76–3.00 Å
Na ×2 at 0.5120 0.2717 0.7145; neighbours 8 O at 2.30–2.99 Å
Na ×2 at 0.5080 0.7013 0.7013; neighbours 9 O at 2.24–3.02 Å
Ti ×2 at 0.5039 0.9162 0.0873; neighbours 6 O at 1.88–2.02 Å, 1 Ti at 2.86 Å
Si ×2 at 0.8084 0.6221 0.9260; neighbours 4 O at 1.60–1.65 Å
Si ×2 at 0.8120 0.9368 0.6287; neighbours 4 O at 1.59–1.64 Å
Si ×2 at 0.2341 0.5904 0.9248; neighbours 4 O at 1.58–1.64 Å
Si ×2 at 0.2357 0.9084 0.5808; neighbours 4 O at 1.59–1.64 Å
Si ×2 at 0.8008 0.5890 0.4257; neighbours 4 O at 1.56–1.63 Å
B ×2 at 0.7855 0.4234 0.5953; neighbours 4 O at 1.42–1.48 Å
O ×2 at 0.7873 0.5686 0.0597; neighbours 2 Si at 1.62 Å, 1 Na at 2.99 Å
O ×2 at 0.7887 0.0699 0.5759; neighbours 2 Si at 1.61–1.64 Å, 1 Na at 2.71 Å
O ×2 at 0.9830 0.4115 0.5883; neighbours 1 B at 1.42 Å, 1 Si at 1.56 Å
O ×2 at 0.7303 0.4758 0.7575; neighbours 1 B at 1.47 Å, 1 Si at 1.61 Å, 2 Na at 2.35–2.98 Å
O ×2 at 0.7314 0.7671 0.4799; neighbours 2 Si at 1.63 Å, 2 Na at 2.40–3.02 Å
O ×2 at 0.0323 0.6668 0.9292; neighbours 2 Si at 1.63 Å, 1 Ba at 2.97 Å
O ×2 at 0.0347 0.9255 0.6629; neighbours 2 Si at 1.64 Å, 1 Ba at 3.00 Å
O ×2 at 0.6890 0.2683 0.4857; neighbours 1 B at 1.48 Å, 1 Si at 1.62 Å, 2 Na at 2.39–2.58 Å
O ×2 at 0.6921 0.4736 0.2538; neighbours 2 Si at 1.63 Å, 2 Na at 2.40–2.79 Å
O ×2 at 0.7222 0.5388 0.5486; neighbours 1 B at 1.47 Å, 1 Si at 1.60 Å, 2 Na at 2.24–2.82 Å
O ×2 at 0.3728 0.9073 0.9075; neighbours 2 Ti at 1.88–1.91 Å, 1 Na at 2.29 Å, 1 Ba at 2.87 Å
O ×2 at 0.7101 0.7840 0.9684; neighbours 1 Si at 1.60 Å, 1 Ti at 1.98 Å, 1 Na at 2.66 Å, 1 Ba at 2.81 Å
O ×2 at 0.7146 0.9692 0.7865; neighbours 1 Si at 1.59 Å, 1 Ti at 2.02 Å, 1 Na at 2.68 Å, 1 Ba at 2.76 Å
O ×2 at 0.3803 0.7165 0.0540; neighbours 1 Si at 1.58 Å, 1 Ti at 1.98 Å, 1 Na at 2.30 Å
O ×2 at 0.3820 0.0404 0.7074; neighbours 1 Si at 1.59 Å, 1 Ti at 1.96 Å, 1 Na at 2.37 Å
Volume 584.3 Å³ per formula unit, formation energy -151.45 eV per formula unit

Pu
Space group Im-3m (No. 229), 2 atoms in the conventional cell
Cell: a = 3.754 Å
Pu ×2 at 0.0000 0.0000 0.0000; neighbours 14 Pu at 3.25–3.75 Å
Volume 26.4 Å³ per formula unit, formation energy 0.05 eV per formula unit

Cs2NaAlF6
Space group Fm-3m (No. 225), 40 atoms in the conventional cell
Cell: a = 8.539 Å
Cs ×8 at 0.2500 0.7500 0.2500; neighbours 12 F at 3.03 Å
Na ×4 at 0.5000 0.0000 0.0000; neighbours 6 F at 2.44 Å
Al ×4 at 0.0000 0.0000 0.0000; neighbours 6 F at 1.83 Å
F ×24 at 0.2139 0.0000 0.0000; neighbours 1 Al at 1.83 Å, 1 Na at 2.44 Å, 4 Cs at 3.03 Å
Volume 155.7 Å³ per formula unit, formation energy -34.67 eV per formula unit

CdFeSnP3O12
Space group R3c (No. 161), 108 atoms in the conventional cell
Cell: a = 8.591 Å, c = 21.537 Å
Cd ×6 at 0.0000 0.0000 0.0022; neighbours 6 O at 2.28–2.35 Å
Fe ×6 at 0.3333 0.6667 0.3130; neighbours 6 O at 1.93–2.06 Å
Sn ×6 at 0.6667 0.3333 0.1874; neighbours 6 O at 1.98–2.05 Å
P ×18 at 0.0018 0.2944 0.2489; neighbours 4 O at 1.50–1.56 Å
O ×18 at 0.6677 0.1398 0.0247; neighbours 1 P at 1.50 Å, 1 Fe at 1.93 Å
O ×18 at 0.8331 0.3169 0.2518; neighbours 1 P at 1.56 Å, 1 Sn at 2.05 Å, 1 Cd at 2.35 Å
O ×18 at 0.1692 0.4809 0.2480; neighbours 1 P at 1.53 Å, 1 Fe at 2.06 Å, 1 Cd at 2.28 Å
O ×18 at 0.4713 0.3437 0.1424; neighbours 1 P at 1.53 Å, 1 Sn at 1.98 Å
Volume 229.5 Å³ per formula unit, formation energy -40.62 eV per formula unit